## Relaxed crystal structure (calculated, ±0.03 eV/atom)

ZnPb2WO6
Space group Fm-3m (No. 225), 40 atoms in the conventional cell
Cell: a = 7.953 Å
Zn ×4 at 0.5000 0.0000 0.0000; neighbours 6 O at 2.07 Å
Pb ×8 at 0.7500 0.7500 0.7500; neighbours 12 O at 2.81 Å
W ×4 at 0.0000 0.0000 0.0000; neighbours 6 O at 1.91 Å
O ×24 at 0.2597 0.0000 0.5000; neighbours 1 W at 1.91 Å, 1 Zn at 2.07 Å, 4 Pb at 2.81 Å
Volume 125.8 Å³ per formula unit, formation energy -1.709 eV/atom


## Relaxed crystal structure (±0.03 eV per atom)

PbZrO3
Space group R3m (No. 160), 15 atoms in the conventional cell
Cell: a = 5.871 Å, c = 7.279 Å
Zr ×3 at 0.3333 0.6667 0.1565
Pb ×3 at 0.3333 0.6667 0.6019
O ×9 at 0.6484 0.8242 0.3583
Volume 72.4 Å³ per formula unit, formation energy -13.43 eV per formula unit